## Crystal structures (computed, machine-learned potential, ±0.05 eV per atom)

Na3ZnTaSi2SO12
Space group Cc (No. 9), 80 atoms in the conventional cell
Cell: a = 15.157 Å, b = 8.965 Å, c = 9.046 Å, β = 126.52 °
Na ×4 at 0.6329 0.3870 0.6184; neighbours 7 O at 2.29–2.88 Å
Na ×4 at 0.3289 0.4559 0.8953; neighbours 7 O at 2.36–2.60 Å
Na ×4 at 0.2805 0.2698 0.5213; neighbours 7 O at 2.38–3.01 Å
Ta ×4 at 0.1103 0.2600 0.6603; neighbours 6 O at 1.91–2.12 Å
Zn ×4 at 0.8965 0.7689 0.3372; neighbours 5 O at 1.90–2.19 Å
Si ×4 at 0.5026 0.5437 0.2600; neighbours 4 O at 1.58–1.69 Å
Si ×4 at 0.1465 0.5955 0.5312; neighbours 4 O at 1.56–1.68 Å
S ×4 at 0.3473 0.0985 0.9603; neighbours 4 O at 1.43–1.52 Å
O ×4 at 0.8246 0.6333 0.0890; neighbours 1 S at 1.43 Å, 1 Zn at 2.19 Å
O ×4 at 0.9013 0.9654 0.2380; neighbours 1 Si at 1.59 Å, 1 Zn at 2.00 Å, 3 Na at 2.36–2.93 Å
O ×4 at 0.0286 0.6600 0.4362; neighbours 1 Si at 1.56 Å, 1 Zn at 1.90 Å, 1 Na at 2.50 Å
O ×4 at 0.1731 0.3776 0.8771; neighbours 1 Si at 1.68 Å, 1 Ta at 1.91 Å, 1 Na at 2.37 Å
O ×4 at 0.0807 0.0892 0.7571; neighbours 1 Si at 1.69 Å, 1 Ta at 1.94 Å, 2 Na at 2.58–2.88 Å
O ×4 at 0.9594 0.3480 0.5267; neighbours 1 S at 1.50 Å, 1 Ta at 2.01 Å
O ×4 at 0.7364 0.8262 0.2269; neighbours 1 Si at 1.62 Å, 1 Zn at 2.07 Å, 3 Na at 2.29–2.38 Å
O ×4 at 0.9587 0.8471 0.5929; neighbours 1 Si at 1.58 Å, 1 Zn at 2.03 Å, 3 Na at 2.45–2.54 Å
O ×4 at 0.8307 0.5567 0.4102; neighbours 1 S at 1.44 Å, 2 Na at 2.48–2.61 Å
O ×4 at 0.2747 0.1912 0.7874; neighbours 1 S at 1.52 Å, 1 Ta at 2.12 Å, 2 Na at 2.51–2.56 Å
O ×4 at 0.0824 0.1255 0.4626; neighbours 1 Si at 1.65 Å, 1 Ta at 1.98 Å, 2 Na at 2.42–3.01 Å
O ×4 at 0.1538 0.4117 0.5620; neighbours 1 Si at 1.66 Å, 1 Ta at 1.94 Å, 2 Na at 2.51–2.60 Å
Volume 247.0 Å³ per formula unit, formation energy −48.54 eV per formula unit

Na3Mn2C2P2O14
Space group P2_1 (No. 4), 46 atoms in the conventional cell
Cell: a = 8.921 Å, b = 6.238 Å, c = 10.252 Å, β = 91.01 °
Na ×2 at 0.7203 0.5459 0.1130; neighbours 7 O at 2.23–2.85 Å
Na ×2 at 0.7326 0.9877 0.6001; neighbours 6 O at 2.21–2.73 Å
Na ×2 at 0.7320 0.5057 0.5917; neighbours 6 O at 2.22–2.73 Å
Mn ×2 at 0.8502 0.2394 0.3674; neighbours 6 O at 1.90–2.20 Å
Mn ×2 at 0.8449 0.2472 0.8962; neighbours 6 O at 1.89–1.93 Å, 1 C at 2.36 Å
P ×2 at 0.9374 0.7434 0.3460; neighbours 4 O at 1.51–1.56 Å
P ×2 at 0.9260 0.7500 0.8606; neighbours 4 O at 1.53–1.55 Å
C ×2 at 0.5736 0.2477 0.3380; neighbours 3 O at 1.25–1.34 Å
C ×2 at 0.5884 0.2568 0.8375; neighbours 3 O at 1.21–1.34 Å, 1 Mn at 2.36 Å
O ×2 at 0.5420 0.7546 0.1957; neighbours 1 C at 1.21 Å, 1 Na at 2.23 Å
O ×2 at 0.5660 0.7452 0.6569; neighbours 1 C at 1.25 Å, 2 Na at 2.21 Å
O ×2 at 0.6557 0.2389 0.4486; neighbours 1 C at 1.34 Å, 1 Mn at 1.94 Å, 2 Na at 2.30 Å
O ×2 at 0.6445 0.2572 0.9568; neighbours 1 C at 1.31 Å, 1 Mn at 1.90 Å, 1 Na at 2.50 Å
O ×2 at 0.6528 0.2585 0.2371; neighbours 1 C at 1.27 Å, 1 Mn at 2.20 Å, 1 Na at 2.29 Å
O ×2 at 0.7031 0.2554 0.7553; neighbours 1 C at 1.34 Å, 1 Mn at 1.90 Å, 2 Na at 2.31–2.32 Å
O ×2 at 0.8388 0.9355 0.3788; neighbours 1 P at 1.53 Å, 1 Mn at 1.90 Å, 1 Na at 2.50 Å
O ×2 at 0.8387 0.5476 0.3725; neighbours 1 P at 1.53 Å, 1 Mn at 1.93 Å, 2 Na at 2.47–2.85 Å
O ×2 at 0.8302 0.9455 0.8945; neighbours 1 P at 1.53 Å, 1 Mn at 1.89 Å
O ×2 at 0.8344 0.5553 0.9036; neighbours 1 P at 1.53 Å, 1 Mn at 1.93 Å, 1 Na at 2.39 Å
O ×2 at 0.9745 0.7445 0.1980; neighbours 1 P at 1.56 Å, 1 Mn at 1.89 Å, 1 Na at 2.71 Å
O ×2 at 0.9204 0.2572 0.0707; neighbours 1 P at 1.53 Å, 1 Mn at 1.90 Å, 1 Na at 2.58 Å
O ×2 at 0.9524 0.7408 0.7120; neighbours 1 P at 1.55 Å, 1 Mn at 1.95 Å, 2 Na at 2.73 Å
O ×2 at 0.9202 0.2421 0.5718; neighbours 1 P at 1.51 Å, 1 Mn at 2.18 Å, 2 Na at 2.33–2.36 Å
Volume 285.2 Å³ per formula unit, formation energy −48.26 eV per formula unit

YCd3
Space group Fm-3m (No. 225), 16 atoms in the conventional cell
Cell: a = 7.063 Å
Y ×4 at 0.5000 0.5000 0.0000; neighbours 14 Cd at 3.06–3.53 Å
Cd ×4 at 0.0000 0.5000 0.0000; neighbours 8 Cd at 3.06 Å, 6 Y at 3.53 Å
Cd ×8 at 0.7500 0.7500 0.2500; neighbours 10 Cd at 3.06–3.53 Å, 4 Y at 3.06 Å
Volume 88.1 Å³ per formula unit, formation energy −1.20 eV per formula unit
Same arrangement of atoms: Yb3Hf, NaHo3, Ba3Np, KEu3

RuH18N5Cl2O2
Space group P2_1/c (No. 14), 112 atoms in the conventional cell
Cell: a = 9.803 Å, b = 9.522 Å, c = 14.086 Å, β = 128.97 °
H ×4 at 0.6105 0.7984 0.9813; neighbours 1 N at 1.02 Å
H ×4 at 0.4744 0.8786 0.8480; neighbours 1 N at 1.02 Å
H ×4 at 0.9341 0.0964 0.0667; neighbours 1 N at 1.03 Å
H ×4 at 0.7838 0.0882 0.9140; neighbours 1 N at 1.02 Å
H ×4 at 0.8453 0.9467 0.9955; neighbours 1 N at 1.02 Å
H ×4 at 0.8150 0.0144 0.2618; neighbours 1 N at 1.02 Å
H ×4 at 0.9448 0.0222 0.2278; neighbours 1 N at 1.02 Å
H ×4 at 0.8438 0.8746 0.2097; neighbours 1 N at 1.03 Å
H ×4 at 0.5428 0.2531 0.8532; neighbours 1 N at 1.02 Å
H ×4 at 0.3599 0.2332 0.8305; neighbours 1 N at 1.03 Å
H ×4 at 0.4231 0.1143 0.7824; neighbours 1 N at 1.02 Å
H ×4 at 0.7448 0.3114 0.1579; neighbours 1 N at 1.02 Å
H ×4 at 0.7384 0.3345 0.0404; neighbours 1 N at 1.02 Å
H ×4 at 0.9011 0.2439 0.1565; neighbours 1 N at 1.03 Å
H ×4 at 0.5879 0.0292 0.6984; neighbours 1 O at 0.97 Å
H ×4 at 0.7706 0.9620 0.7571; neighbours 1 O at 1.00 Å
H ×4 at 0.8352 0.6077 0.9875; neighbours 1 Cl at 1.33 Å
H ×4 at 0.8729 0.7691 0.8471; neighbours 1 O at 0.97 Å
Ru ×4 at 0.6306 0.0710 0.0224; neighbours 6 N at 2.02–2.14 Å, 1 Ru at 2.60 Å
N ×4 at 0.5299 0.8827 0.9381; neighbours 2 H at 1.02 Å, 2 Ru at 2.02 Å
N ×4 at 0.8187 0.0500 0.9944; neighbours 3 H at 1.02–1.03 Å, 1 Ru at 2.12 Å
N ×4 at 0.8278 0.9817 0.1988; neighbours 3 H at 1.02 Å, 1 Ru at 2.14 Å
N ×4 at 0.4684 0.1793 0.8544; neighbours 3 H at 1.02 Å, 1 Ru at 2.11 Å
N ×4 at 0.7680 0.2626 0.1045; neighbours 3 H at 1.02 Å, 1 Ru at 2.13 Å
Cl ×4 at 0.6843 0.4595 0.8716
Cl ×4 at 0.0641 0.2116 0.4362; neighbours 1 H at 1.33 Å
O ×4 at 0.7101 0.0538 0.7432; neighbours 2 H at 0.97–1.00 Å
O ×4 at 0.8777 0.8135 0.7877; neighbours 1 H at 0.97 Å
Volume 255.6 Å³ per formula unit, formation energy −15.17 eV per formula unit

FeOF
Space group P1 (No. 1), 18 atoms in the conventional cell
Cell: a = 4.606 Å, b = 5.547 Å, c = 7.596 Å, α = 85.70 °, β = 89.86 °, γ = 89.40 °
Fe ×1 at 0.5295 0.8417 0.6678; neighbours 3 O at 1.85–1.98 Å, 3 F at 1.99–2.08 Å
Fe ×1 at 0.4344 0.5045 0.0072; neighbours 3 O at 1.87 Å, 3 F at 2.15–2.17 Å
Fe ×1 at 0.5314 0.1814 0.3377; neighbours 3 O at 1.88–1.98 Å, 3 F at 1.98–2.18 Å
Fe ×1 at 0.9842 0.3178 0.6721; neighbours 3 O at 1.88–1.93 Å, 3 F at 1.97–2.11 Å
Fe ×1 at 0.9820 0.6547 0.3389; neighbours 3 O at 1.90–1.98 Å, 3 F at 2.01–2.10 Å
Fe ×1 at 0.0290 0.0001 0.9782; neighbours 3 O at 1.86–1.92 Å, 3 F at 2.04–2.11 Å
O ×1 at 0.8021 0.3743 0.4453; neighbours 3 Fe at 1.88–1.92 Å
O ×1 at 0.7976 0.0379 0.7676; neighbours 3 Fe at 1.85–1.92 Å
O ×1 at 0.6962 0.8736 0.4323; neighbours 3 Fe at 1.94 Å
O ×1 at 0.2978 0.4611 0.2394; neighbours 3 Fe at 1.87–1.98 Å
O ×1 at 0.3072 0.7952 0.8907; neighbours 3 Fe at 1.86–1.98 Å
O ×1 at 0.2012 0.2946 0.8905; neighbours 3 Fe at 1.87–1.93 Å
F ×1 at 0.8028 0.7025 0.0970; neighbours 3 Fe at 2.01–2.17 Å
F ×1 at 0.7059 0.2032 0.0984; neighbours 3 Fe at 1.98–2.15 Å
F ×1 at 0.7055 0.5373 0.7762; neighbours 3 Fe at 1.97–2.15 Å
F ×1 at 0.2933 0.1266 0.5605; neighbours 3 Fe at 1.99–2.03 Å
F ×1 at 0.1948 0.9640 0.2282; neighbours 3 Fe at 2.04–2.18 Å
F ×1 at 0.2051 0.6294 0.5719; neighbours 3 Fe at 2.04–2.11 Å
Volume 32.3 Å³ per formula unit, formation energy −6.20 eV per formula unit

NaCo3O6
Space group C2/m (No. 12), 20 atoms in the conventional cell
Cell: a = 4.832 Å, b = 8.361 Å, c = 5.758 Å, β = 106.44 °
Na ×2 at 0.5000 0.0000 0.5000; neighbours 6 O at 2.40–2.42 Å
Co ×4 at 0.5000 0.1677 0.0000; neighbours 6 O at 1.87 Å
Co ×2 at 0.5000 0.5000 0.0000; neighbours 6 O at 1.87 Å
O ×4 at 0.2230 0.5000 0.1730; neighbours 3 Co at 1.87 Å, 1 Na at 2.42 Å
O ×8 at 0.7266 0.3343 0.1747; neighbours 3 Co at 1.87 Å, 1 Na at 2.40 Å
Volume 111.6 Å³ per formula unit, formation energy −12.75 eV per formula unit

EuZn2Sb2
Space group P-3m1 (No. 164), 5 atoms in the conventional cell
Cell: a = 4.475 Å, c = 7.531 Å
Eu ×1 at 0.0000 0.0000 0.0000; neighbours 6 Sb at 3.27 Å, 6 Zn at 3.78 Å, 6 Eu at 4.47 Å
Zn ×2 at 0.6667 0.3333 0.3656; neighbours 4 Sb at 2.69–2.77 Å, 3 Eu at 3.78 Å
Sb ×2 at 0.6667 0.3333 0.7338; neighbours 4 Zn at 2.69–2.77 Å, 3 Eu at 3.27 Å
Volume 130.6 Å³ per formula unit, formation energy −3.15 eV per formula unit
Same arrangement of atoms: TbAl2Si2, EuAl2Si2

Rb2LiTc2O8
Space group P1 (No. 1), 13 atoms in the conventional cell
Cell: a = 5.535 Å, b = 6.023 Å, c = 7.625 Å, α = 110.31 °, β = 106.57 °, γ = 97.87 °
Rb ×1 at 0.6463 0.8149 0.2729; neighbours 11 O at 2.81–3.64 Å
Rb ×1 at 0.3750 0.1407 0.7040; neighbours 10 O at 2.78–3.46 Å
Li ×1 at 0.3981 0.1459 0.1161; neighbours 4 O at 1.85–1.98 Å
Tc ×1 at 0.9277 0.6397 0.7741; neighbours 4 O at 1.71–1.73 Å
Tc ×1 at 0.0671 0.3693 0.2296; neighbours 4 O at 1.74–1.80 Å
O ×1 at 0.2501 0.8039 0.9114; neighbours 1 Tc at 1.73 Å, 1 Li at 1.98 Å, 2 Rb at 2.97–3.09 Å
O ×1 at 0.2585 0.1936 0.3292; neighbours 1 Tc at 1.80 Å, 1 Li at 1.94 Å, 3 Rb at 2.89–3.64 Å
O ×1 at 0.9043 0.3558 0.6018; neighbours 1 Tc at 1.72 Å, 3 Rb at 3.09–3.44 Å
O ×1 at 0.7663 0.6035 0.9272; neighbours 1 Tc at 1.71 Å, 2 Rb at 2.81–2.88 Å
O ×1 at 0.2034 0.3568 0.0401; neighbours 1 Tc at 1.80 Å, 1 Li at 1.91 Å, 2 Rb at 2.93–3.01 Å
O ×1 at 0.1553 0.6753 0.3945; neighbours 1 Tc at 1.74 Å, 3 Rb at 2.78–3.21 Å
O ×1 at 0.7815 0.8049 0.6532; neighbours 1 Tc at 1.71 Å, 3 Rb at 2.81–3.46 Å
O ×1 at 0.7371 0.2021 0.1208; neighbours 1 Tc at 1.76 Å, 1 Li at 1.85 Å, 3 Rb at 2.99–3.62 Å
Volume 220.5 Å³ per formula unit, formation energy −22.29 eV per formula unit